## Relaxed crystal structures (calculated, ±0.04 eV/atom)

Rb2ThN6O18
Space group P2_1/c (No. 14), 54 atoms in the conventional cell
Cell: a = 8.299 Å, b = 6.870 Å, c = 14.890 Å, β = 121.54 °
Rb ×4 at 0.6156 0.7284 0.6606; neighbours 12 O at 2.89–3.53 Å
Th ×2 at 0.0000 0.0000 0.5000; neighbours 12 O at 2.54–2.57 Å
N ×4 at 0.2181 0.7376 0.6867; neighbours 3 O at 1.21–1.28 Å
N ×4 at 0.3347 0.2470 0.5515; neighbours 3 O at 1.21–1.28 Å
N ×4 at 0.1116 0.7827 0.8888; neighbours 3 O at 1.20–1.28 Å
O ×4 at 0.1781 0.7923 0.9874; neighbours 1 N at 1.27 Å, 1 Th at 2.56 Å, 1 Rb at 3.17 Å
O ×4 at 0.3134 0.6189 0.7540; neighbours 1 N at 1.21 Å, 2 Rb at 2.89–3.53 Å
O ×4 at 0.2918 0.8922 0.6748; neighbours 1 N at 1.28 Å, 1 Th at 2.57 Å, 2 Rb at 3.02–3.16 Å
O ×4 at 0.5475 0.8594 0.9418; neighbours 1 N at 1.21 Å, 2 Rb at 2.90–3.06 Å
O ×4 at 0.0039 0.1426 0.6583; neighbours 1 N at 1.28 Å, 1 Th at 2.54 Å, 1 Rb at 2.95 Å
O ×4 at 0.2968 0.4104 0.9983; neighbours 1 N at 1.28 Å, 1 Th at 2.55 Å, 2 Rb at 3.08–3.51 Å
O ×4 at 0.0432 0.7181 0.6233; neighbours 1 N at 1.26 Å, 1 Th at 2.56 Å
O ×4 at 0.1530 0.8964 0.8426; neighbours 1 N at 1.20 Å, 1 Rb at 3.00 Å
O ×4 at 0.2396 0.2761 0.5945; neighbours 1 N at 1.27 Å, 1 Th at 2.57 Å, 1 Rb at 3.20 Å
Volume 361.7 Å³ per formula unit, formation energy -1.012 eV/atom

RbTmN4O15
Space group P2_1/c (No. 14), 84 atoms in the conventional cell
Cell: a = 9.896 Å, b = 11.903 Å, c = 11.095 Å, β = 110.19 °
Rb ×4 at 0.7250 0.3431 0.0481; neighbours 11 O at 2.91–3.23 Å
Tm ×4 at 0.3187 0.3941 0.5925; neighbours 9 O at 2.32–2.53 Å
N ×4 at 0.3963 0.9341 0.7595; neighbours 3 O at 1.21–1.28 Å
N ×4 at 0.6324 0.6806 0.9859; neighbours 3 O at 1.21–1.29 Å
N ×4 at 0.9044 0.6746 0.3312; neighbours 3 O at 1.21–1.28 Å
N ×4 at 0.2557 0.6154 0.6349; neighbours 3 O at 1.21–1.27 Å
O ×4 at 0.4556 0.9820 0.8674; neighbours 1 N at 1.27 Å, 1 Tm at 2.37 Å
O ×4 at 0.5224 0.3683 0.7759; neighbours 1 N at 1.28 Å, 1 Tm at 2.34 Å, 1 Rb at 3.01 Å
O ×4 at 0.2718 0.9495 0.6941; neighbours 1 N at 1.21 Å, 1 Rb at 2.98 Å
O ×4 at 0.5476 0.7645 0.9787; neighbours 1 N at 1.29 Å, 1 Tm at 2.34 Å, 1 Rb at 2.91 Å
O ×4 at 0.2500 0.2049 0.5281; neighbours 1 N at 1.26 Å, 1 Tm at 2.39 Å
O ×4 at 0.5980 0.5860 0.0026; neighbours 1 N at 1.21 Å, 2 Rb at 3.12–3.16 Å
O ×4 at 0.2266 0.3157 0.7399; neighbours 1 N at 1.27 Å, 1 Tm at 2.32 Å
O ×4 at 0.0734 0.3803 0.5647; neighbours 1 N at 1.28 Å, 1 Tm at 2.34 Å
O ×4 at 0.0019 0.7145 0.3025; neighbours 1 N at 1.21 Å, 1 Rb at 3.05 Å
O ×4 at 0.2930 0.5423 0.7243; neighbours 1 N at 1.27 Å, 1 Tm at 2.36 Å, 1 Rb at 2.93 Å
O ×4 at 0.2207 0.7096 0.6533; neighbours 1 N at 1.21 Å, 2 Rb at 2.94–3.23 Å
O ×4 at 0.2580 0.5829 0.5266; neighbours 1 N at 1.27 Å, 1 Tm at 2.37 Å, 1 Rb at 3.23 Å
O ×4 at 0.0774 0.4517 0.3158; neighbours 2 O at 1.25–1.28 Å
O ×4 at 0.8043 0.8964 0.1483; neighbours 1 O at 1.28 Å, 1 Tm at 2.53 Å
O ×4 at 0.9875 0.9571 0.3027; neighbours 1 O at 1.25 Å, 1 Rb at 3.07 Å
Volume 306.7 Å³ per formula unit, formation energy -0.807 eV/atom

Rb2YN5O15
Space group P3_1 (No. 144), 69 atoms in the conventional cell
Cell: a = 11.102 Å, c = 9.159 Å
Rb ×3 at 0.5384 0.9932 0.3601; neighbours 10 O at 2.87–3.27 Å
Rb ×3 at 0.2595 0.2814 0.5240; neighbours 10 O at 2.75–3.66 Å
Y ×3 at 0.9901 0.3226 0.2033; neighbours 10 O at 2.36–2.54 Å
N ×3 at 0.3192 0.7486 0.9398; neighbours 3 O at 1.21–1.27 Å
N ×3 at 0.7438 0.3380 0.1479; neighbours 3 O at 1.21–1.27 Å
N ×3 at 0.8956 0.2463 0.5007; neighbours 3 O at 1.21–1.28 Å
N ×3 at 0.2639 0.9016 0.5788; neighbours 3 O at 1.21–1.28 Å
N ×3 at 0.9649 0.0596 0.1933; neighbours 3 O at 1.21–1.27 Å
O ×3 at 0.5467 0.7902 0.6144; neighbours 1 N at 1.26 Å, 1 Y at 2.54 Å, 2 Rb at 2.99–3.27 Å
O ×3 at 0.1398 0.5685 0.2362; neighbours 1 N at 1.27 Å, 1 Y at 2.40 Å, 1 Rb at 2.83 Å
O ×3 at 0.3584 0.6791 0.2967; neighbours 1 N at 1.21 Å, 1 Rb at 3.09 Å
O ×3 at 0.7434 0.2241 0.1379; neighbours 1 N at 1.27 Å, 1 Y at 2.46 Å, 2 Rb at 3.17–3.66 Å
O ×3 at 0.8598 0.4424 0.1845; neighbours 1 N at 1.27 Å, 1 Y at 2.41 Å, 1 Rb at 2.87 Å
O ×3 at 0.7061 0.3591 0.7922; neighbours 1 N at 1.21 Å, 1 Rb at 3.06 Å
O ×3 at 0.8332 0.1652 0.3961; neighbours 1 N at 1.26 Å, 1 Y at 2.48 Å, 1 Rb at 2.87 Å
O ×3 at 0.0048 0.3605 0.4651; neighbours 1 N at 1.28 Å, 1 Y at 2.43 Å, 2 Rb at 2.92–3.40 Å
O ×3 at 0.8563 0.2206 0.6262; neighbours 1 N at 1.21 Å, 2 Rb at 3.15–3.18 Å
O ×3 at 0.3813 0.0065 0.6119; neighbours 1 N at 1.28 Å, 1 Y at 2.43 Å, 1 Rb at 2.94 Å
O ×3 at 0.1778 0.8508 0.6826; neighbours 1 N at 1.26 Å, 1 Y at 2.45 Å, 1 Rb at 2.95 Å
O ×3 at 0.2381 0.8534 0.4564; neighbours 1 N at 1.21 Å, 2 Rb at 3.02–3.20 Å
O ×3 at 0.2046 0.1153 0.7894; neighbours 1 N at 1.27 Å, 1 Y at 2.36 Å, 1 Rb at 2.93 Å
O ×3 at 0.8413 0.9026 0.5989; neighbours 1 N at 1.27 Å, 1 Y at 2.39 Å, 1 Rb at 3.05 Å
O ×3 at 0.9494 0.9439 0.1920; neighbours 1 N at 1.21 Å, 1 Rb at 2.75 Å
Volume 325.9 Å³ per formula unit, formation energy -1.060 eV/atom

RbZrN3O11
Space group Pbcn (No. 60), 64 atoms in the conventional cell
Cell: a = 9.874 Å, b = 15.919 Å, c = 6.161 Å
Rb ×4 at 0.0000 0.8693 0.7500; neighbours 12 O at 2.96–3.50 Å
Zr ×4 at 0.0000 0.5758 0.2500; neighbours 8 O at 2.09–2.24 Å
N ×8 at 0.1765 0.6854 0.3998; neighbours 3 O at 1.19–1.30 Å
N ×4 at 0.5000 0.4190 0.2500; neighbours 3 O at 1.25 Å
O ×8 at 0.9251 0.5104 0.5195; neighbours 1 O at 1.53 Å, 2 Zr at 2.09 Å
O ×8 at 0.2000 0.6317 0.2456; neighbours 1 N at 1.30 Å, 1 Zr at 2.17 Å, 1 Rb at 2.96 Å
O ×8 at 0.0565 0.6795 0.4779; neighbours 1 N at 1.28 Å, 1 Zr at 2.24 Å, 1 Rb at 3.50 Å
O ×8 at 0.2590 0.7343 0.4598; neighbours 1 N at 1.19 Å, 1 Rb at 3.17 Å
O ×4 at 0.5000 0.3399 0.2500; neighbours 1 N at 1.26 Å, 2 Rb at 3.12 Å
O ×8 at 0.5939 0.4580 0.3426; neighbours 1 N at 1.25 Å, 2 Rb at 2.96–3.03 Å
Volume 242.1 Å³ per formula unit, formation energy -1.023 eV/atom